## Relaxed crystal structures (computed, machine-learned potential, ±5 kJ/mol per atom)

### TbRh2Zn
Space group Fm-3m (No. 225), 16 atoms in the conventional cell
Cell: a = 6.396 Å
Tb ×4 at 0.5000 0.0000 0.5000; neighbours 8 Rh at 2.77 Å, 6 Zn at 3.20 Å, 12 Tb at 4.52 Å
Zn ×4 at 0.5000 0.5000 0.5000; neighbours 8 Rh at 2.77 Å, 6 Tb at 3.20 Å
Rh ×8 at 0.7500 0.7500 0.7500; neighbours 4 Zn at 2.77 Å, 4 Tb at 2.77 Å, 6 Rh at 3.20 Å
Volume 65.4 Å³ per formula unit, formation energy -250 kJ/mol
Same arrangement of atoms: NpRh2Ga, MgPaRu2, YZrRu2, DyErRh2

---

### TcRh
Space group P-6m2 (No. 187), 2 atoms in the conventional cell
Cell: a = 2.711 Å, c = 4.329 Å
Tc ×1 at 0.6667 0.3333 0.5000; neighbours 6 Rh at 2.67 Å, 6 Tc at 2.71 Å
Rh ×1 at 0.0000 0.0000 0.0000; neighbours 6 Tc at 2.67 Å, 6 Rh at 2.71 Å
Volume 27.6 Å³ per formula unit, formation energy -25 kJ/mol
Same arrangement of atoms: ReFe, IrZn, MoRu, OsIr

---

### TcRh3
Space group P6_3/mmc (No. 194), 8 atoms in the conventional cell
Cell: a = 5.409 Å, c = 4.317 Å
Tc ×2 at 0.3333 0.6667 0.7500; neighbours 12 Rh at 2.66–2.70 Å
Rh ×6 at 0.1676 0.3353 0.2500; neighbours 4 Tc at 2.66–2.70 Å, 8 Rh at 2.67–2.72 Å
Volume 54.7 Å³ per formula unit, formation energy -38 kJ/mol
Same arrangement of atoms: Ti3Sn, Pm3Er, Nd3Er, MgCo3

---

### Rh7Te10
Space group P-1 (No. 2), 34 atoms in the conventional cell
Cell: a = 8.733 Å, b = 8.852 Å, c = 10.418 Å, α = 75.87 °, β = 74.20 °, γ = 78.20 °
Te ×2 at 0.7907 0.5406 0.0008; neighbours 4 Rh at 2.60–2.68 Å
Te ×2 at 0.5892 0.3436 0.8057; neighbours 4 Rh at 2.59–2.68 Å
Te ×2 at 0.3842 0.1460 0.6025; neighbours 4 Rh at 2.62–2.71 Å
Te ×2 at 0.1824 0.9464 0.3993; neighbours 4 Rh at 2.59–2.68 Å
Te ×2 at 0.9793 0.7577 0.1948; neighbours 3 Rh at 2.61 Å
Te ×2 at 0.4967 0.2287 0.2047; neighbours 5 Rh at 2.67–2.77 Å
Te ×2 at 0.2933 0.0329 0.0028; neighbours 4 Rh at 2.64–2.73 Å
Te ×2 at 0.0972 0.8344 0.8031; neighbours 4 Rh at 2.66–2.80 Å
Te ×2 at 0.8964 0.6301 0.6050; neighbours 5 Rh at 2.66–2.70 Å
Te ×2 at 0.6947 0.4302 0.4076; neighbours 5 Rh at 2.63–2.79 Å
Rh ×2 at 0.7534 0.2574 0.9934; neighbours 6 Te at 2.61–2.68 Å
Rh ×2 at 0.5445 0.0671 0.7945; neighbours 6 Te at 2.59–2.73 Å, 1 Rh at 2.92 Å
Rh ×2 at 0.3431 0.8668 0.5868; neighbours 6 Te at 2.59–2.77 Å, 1 Rh at 2.93 Å
Rh ×2 at 0.1382 0.6690 0.3865; neighbours 6 Te at 2.60–2.79 Å, 1 Rh at 2.93 Å
Rh ×2 at 0.9409 0.4716 0.1968; neighbours 6 Te at 2.60–2.80 Å, 1 Rh at 2.93 Å
Rh ×2 at 0.6004 0.5979 0.6034; neighbours 6 Te at 2.66–2.71 Å, 2 Rh at 2.93 Å
Rh ×2 at 0.1977 0.2013 0.1976; neighbours 6 Te at 2.66–2.69 Å, 2 Rh at 2.92 Å
Volume 371.6 Å³ per formula unit, formation energy -700 kJ/mol


## Relaxed crystal structures (±0.07 eV per atom)

### Rh15Te16
Space group P2/m (No. 10), 31 atoms in the conventional cell
Cell: a = 8.906 Å, b = 7.976 Å, c = 8.920 Å, β = 101.41 °
Te ×4 at 0.0429 0.2485 0.7100
Te ×2 at 0.7858 0.0000 0.9479
Te ×4 at 0.5439 0.7469 0.2093
Te ×2 at 0.2903 0.5000 0.4609
Te ×2 at 0.7949 0.5000 0.9616
Te ×2 at 0.2923 0.0000 0.4623
Rh ×2 at 0.0000 0.2368 0.0000
Rh ×2 at 0.7550 0.0000 0.2385
Rh ×2 at 0.5000 0.7405 0.5000
Rh ×2 at 0.2390 0.5000 0.7406
Rh ×1 at 0.0000 0.0000 0.5000
Rh ×4 at 0.7528 0.7461 0.7463
Rh ×1 at 0.5000 0.5000 0.0000
Rh ×1 at 0.5000 0.0000 0.0000
Volume 621.2 Å³ per formula unit, formation energy -11.25 eV per formula unit

---

### Rh31Te40
Space group P1 (No. 1), 71 atoms in the conventional cell
Cell: a = 11.803 Å, b = 12.284 Å, c = 12.970 Å, α = 79.72 °, β = 68.01 °, γ = 66.82 °
Te: neighbours 2 to 6 Rh at 2.52–3.46 Å, 0 to 3 Te at 2.97–3.29 Å
Rh: neighbours 4 to 6 Te at 2.52–3.46 Å, 1 to 5 Rh at 2.66–3.34 Å
Volume 1601.9 Å³ per formula unit, formation energy -12.28 eV per formula unit

---

### RhTe2
Space group Pa-3 (No. 205), 12 atoms in the conventional cell
Cell: a = 6.428 Å
Te ×8 at 0.3684 0.3684 0.3684
Rh ×4 at 0.0000 0.0000 0.0000
Volume 66.4 Å³ per formula unit, formation energy -1.41 eV per formula unit

---

### Rh9Te16
Space group P2/m (No. 10), 25 atoms in the conventional cell
Cell: a = 8.653 Å, b = 7.840 Å, c = 8.665 Å, β = 103.11 °
Te ×2 at 0.9502 0.0000 0.7856
Te ×2 at 0.9606 0.5000 0.7981
Te ×4 at 0.7029 0.2455 0.0334
Te ×2 at 0.4483 0.5000 0.2860
Te ×2 at 0.4591 0.0000 0.2908
Te ×4 at 0.2133 0.7526 0.5469
Rh ×2 at 0.0000 0.2431 0.0000
Rh ×2 at 0.2614 0.5000 0.7632
Rh ×1 at 0.0000 0.5000 0.5000
Rh ×2 at 0.5000 0.7428 0.5000
Rh ×2 at 0.7553 0.0000 0.2445
Volume 572.6 Å³ per formula unit, formation energy -10.92 eV per formula unit

---

### Y6RhTe2
Space group Pnma (No. 62), 36 atoms in the conventional cell
Cell: a = 21.620 Å, b = 3.986 Å, c = 11.424 Å
Y ×4 at 0.1097 0.7500 0.8073
Y ×4 at 0.1526 0.7500 0.5289
Y ×4 at 0.2648 0.7500 0.2392
Y ×4 at 0.4759 0.7500 0.8820
Y ×4 at 0.3562 0.7500 0.5626
Y ×4 at 0.0069 0.7500 0.1169
Te ×4 at 0.2385 0.7500 0.9559
Te ×4 at 0.1253 0.7500 0.2663
Rh ×4 at 0.4270 0.7500 0.1379
Volume 246.1 Å³ per formula unit, formation energy -8.46 eV per formula unit

---

### ThRh2Zn
Space group Fm-3m (No. 225), 16 atoms in the conventional cell
Cell: a = 6.591 Å
Th ×4 at 0.0000 0.5000 0.5000
Zn ×4 at 0.0000 0.5000 0.0000
Rh ×8 at 0.7500 0.7500 0.2500
Volume 71.6 Å³ per formula unit, formation energy -2.70 eV per formula unit